# Relaxed crystal structure (calculated, from a machine-learned potential, ±0.03 eV/atom)

### Sr2NiIrO6
Space group I4/m (No. 87), 20 atoms in the conventional cell
Cell: a = 5.488 Å, c = 7.933 Å
Sr ×4; neighbours 12 O at 2.57–3.00 Å
Ni ×2; neighbours 6 O at 2.01–2.04 Å
Ir ×2; neighbours 6 O at 1.92 Å
O ×4; neighbours 1 Ir at 1.93 Å, 1 Ni at 2.04 Å, 4 Sr at 2.74 Å
O ×8; neighbours 1 Ir at 1.92 Å, 1 Ni at 2.01 Å, 4 Sr at 2.57–3.00 Å
Volume 119.5 Å³ per formula unit, formation energy −1.906 eV/atom